## Relaxed crystal structure (computed, machine-learned potential, ±0.03 eV per atom)

KCd6P7O24
Space group P2_1/m (No. 11), 76 atoms in the conventional cell
Cell: a = 5.474 Å, b = 26.999 Å, c = 6.758 Å, β = 107.12 °
K ×2 at 0.7874 0.7500 0.8670
Cd ×4 at 0.6067 0.3168 0.7924
Cd ×4 at 0.6819 0.4569 0.1872
Cd ×4 at 0.7159 0.9008 0.5806
P ×4 at 0.1734 0.1087 0.8926
P ×4 at 0.2573 0.8303 0.6792
P ×2 at 0.0279 0.2500 0.6028
P ×4 at 0.7893 0.0248 0.7087
O ×4 at 0.6346 0.0204 0.8614
O ×4 at 0.9082 0.9759 0.6738
O ×4 at 0.6367 0.0492 0.5092
O ×4 at 0.0368 0.0574 0.8098
O ×4 at 0.3509 0.0961 0.1053
O ×2 at 0.6938 0.7500 0.2761
O ×2 at 0.1570 0.7500 0.2712
O ×4 at 0.0149 0.7039 0.5457
O ×4 at 0.9838 0.1478 0.8993
O ×4 at 0.4439 0.6678 0.5510
O ×4 at 0.1253 0.6214 0.6939
O ×4 at 0.3672 0.6968 0.8794
O ×4 at 0.3280 0.1210 0.7440
Volume 477.3 Å³ per formula unit, formation energy -87.19 eV per formula unit

* * *

## Relaxed crystal structures (±0.05 eV/atom)

### KCd4V3O12
Space group Cc (No. 9), 80 atoms in the conventional cell
Cell: a = 12.899 Å, b = 13.470 Å, c = 7.035 Å, β = 115.27 °
K ×4 at 0.4987 0.5344 0.2486; neighbours 10 O at 2.65–3.35 Å
V ×4 at 0.7619 0.8918 0.8613; neighbours 4 O at 1.68–1.79 Å
V ×4 at 0.2321 0.8884 0.6388; neighbours 4 O at 1.69–1.75 Å
V ×4 at 0.4982 0.2029 0.7487; neighbours 4 O at 1.70–1.74 Å
Cd ×4 at 0.4960 0.7665 0.7415; neighbours 6 O at 2.29–2.38 Å
Cd ×4 at 0.5199 0.9947 0.9612; neighbours 5 O at 2.28–2.45 Å
Cd ×4 at 0.2201 0.1580 0.6524; neighbours 6 O at 2.19–2.33 Å
Cd ×4 at 0.7759 0.1617 0.8503; neighbours 6 O at 2.20–2.29 Å
O ×4 at 0.1682 0.9996 0.6220; neighbours 1 V at 1.69 Å, 1 Cd at 2.22 Å, 2 K at 2.65–2.73 Å
O ×4 at 0.3792 0.1005 0.2126; neighbours 1 V at 1.75 Å, 2 Cd at 2.29 Å
O ×4 at 0.6122 0.0902 0.2875; neighbours 1 V at 1.79 Å, 3 Cd at 2.34–2.45 Å
O ×4 at 0.8265 0.9985 0.3729; neighbours 1 V at 1.68 Å, 1 Cd at 2.24 Å, 2 K at 2.67–2.75 Å
O ×4 at 0.5418 0.7243 0.4684; neighbours 1 V at 1.71 Å, 2 Cd at 2.29–2.31 Å, 1 K at 2.92 Å
O ×4 at 0.3369 0.6669 0.5974; neighbours 1 V at 1.72 Å, 2 Cd at 2.23–2.29 Å, 1 K at 3.31 Å
O ×4 at 0.5946 0.1171 0.7294; neighbours 1 V at 1.74 Å, 2 Cd at 2.20–2.28 Å
O ×4 at 0.2107 0.1788 0.3240; neighbours 1 V at 1.70 Å, 2 Cd at 2.28 Å, 1 K at 3.21 Å
O ×4 at 0.6579 0.3275 0.4020; neighbours 1 V at 1.73 Å, 2 Cd at 2.23–2.29 Å, 1 K at 3.35 Å
O ×4 at 0.4026 0.8794 0.2731; neighbours 1 V at 1.72 Å, 2 Cd at 2.19–2.28 Å
O ×4 at 0.7781 0.8231 0.6747; neighbours 1 V at 1.69 Å, 2 Cd at 2.28–2.33 Å, 1 K at 3.28 Å
O ×4 at 0.4534 0.7248 0.0297; neighbours 1 V at 1.70 Å, 2 Cd at 2.26–2.38 Å, 1 K at 2.92 Å
Volume 276.4 Å³ per formula unit, formation energy -2.036 eV/atom

---

### K4CdP2
Space group R-3m (No. 166), 21 atoms in the conventional cell
Cell: a = 5.633 Å, c = 26.956 Å
K ×6 at 0.6667 0.3333 0.2266; neighbours 3 P at 3.34 Å, 3 Cd at 3.63 Å, 7 K at 3.70–5.00 Å
K ×6 at 0.6667 0.3333 0.0411; neighbours 4 P at 3.20–3.40 Å, 7 K at 3.70–5.00 Å
Cd ×3 at 0.3333 0.6667 0.1667; neighbours 2 P at 2.40 Å, 6 K at 3.63 Å
P ×6 at 0.3333 0.6667 0.0778; neighbours 1 Cd at 2.40 Å, 7 K at 3.20–3.40 Å
Volume 246.9 Å³ per formula unit, formation energy -0.408 eV/atom

---

### K6CdPb8
Space group C2/m (No. 12), 90 atoms in the conventional cell
Cell: a = 28.469 Å, b = 6.820 Å, c = 18.457 Å, β = 116.78 °
K ×4 at 0.0722 0.5000 0.4463; neighbours 8 Pb at 3.66–4.01 Å, 4 K at 3.79–4.45 Å
K ×4 at 0.7736 0.5000 0.4719; neighbours 8 Pb at 3.46–3.88 Å, 7 K at 3.95–4.70 Å
K ×4 at 0.0870 0.0000 0.6100; neighbours 8 Pb at 3.55–4.36 Å, 5 K at 3.76–4.78 Å
K ×4 at 0.0139 0.5000 0.2170; neighbours 8 Pb at 3.57–3.96 Å, 2 Cd at 3.72–3.84 Å, 5 K at 3.79–4.19 Å
K ×4 at 0.9552 0.0000 0.8694; neighbours 5 K at 3.72–4.32 Å, 9 Pb at 3.75–3.87 Å, 2 Cd at 4.04 Å
K ×4 at 0.7889 0.0000 0.0026; neighbours 9 Pb at 3.65–3.86 Å, 4 K at 3.84–4.05 Å, 3 Cd at 3.98–4.08 Å
K ×4 at 0.3121 0.5000 0.8133; neighbours 5 K at 3.72–4.70 Å, 11 Pb at 3.75–3.98 Å
K ×4 at 0.9226 0.0000 0.1935; neighbours 7 Pb at 3.38–3.93 Å, 5 K at 3.76–4.19 Å, 2 Cd at 3.77 Å
K ×4 at 0.7492 0.0000 0.3092; neighbours 9 Pb at 3.50–4.01 Å, 6 K at 4.03–4.39 Å
Cd ×4 at 0.8674 0.5000 0.1117; neighbours 6 Pb at 3.07–3.15 Å, 6 K at 3.72–4.08 Å
Cd ×2 at 0.5000 0.0000 0.0000; neighbours 6 Pb at 3.07–3.10 Å, 6 K at 3.84–4.04 Å
Pb ×8 at 0.8590 0.2351 0.6653; neighbours 4 Pb at 3.12–3.61 Å, 7 K at 3.74–3.89 Å
Pb ×4 at 0.9515 0.0000 0.6604; neighbours 3 Pb at 3.02–3.12 Å, 7 K at 3.38–4.36 Å
Pb ×4 at 0.1542 0.0000 0.4881; neighbours 3 Pb at 3.02–3.13 Å, 7 K at 3.50–4.01 Å
Pb ×8 at 0.8125 0.7415 0.1918; neighbours 5 Pb at 3.04–3.62 Å, 1 Cd at 3.07 Å, 6 K at 3.58–3.90 Å
Pb ×8 at 0.9146 0.2492 0.0170; neighbours 2 Cd at 3.10–3.15 Å, 4 Pb at 3.18–3.42 Å, 6 K at 3.59–3.96 Å
Pb ×4 at 0.6105 0.0000 0.1441; neighbours 3 Pb at 3.03–3.22 Å, 1 Cd at 3.07 Å, 6 K at 3.57–3.94 Å
Pb ×4 at 0.0786 0.5000 0.7011; neighbours 3 Pb at 3.03–3.27 Å, 1 Cd at 3.09 Å, 6 K at 3.58–3.93 Å
Pb ×4 at 0.6899 0.0000 0.0768; neighbours 5 Pb at 3.03–3.62 Å, 1 Cd at 3.11 Å, 6 K at 3.65–3.98 Å
Pb ×4 at 0.8299 0.5000 0.3401; neighbours 3 Pb at 3.03 Å, 7 K at 3.46–4.01 Å
Volume 533.2 Å³ per formula unit, formation energy -0.252 eV/atom